Crystal structure (computed, machine-learned potential, ±0.04 eV/atom)

### ThV4O12
Space group I4_1/acd (No. 142), 136 atoms in the conventional cell, origin choice 2
Cell: a = 8.566 Å, c = 28.984 Å
Th ×8 at 0.0000 0.7500 0.8750; neighbours 8 O at 2.37–2.41 Å
V ×32 at 0.8598 0.6071 0.0494; neighbours 4 O at 1.65–1.77 Å
O ×32 at 0.7446 0.1814 0.9107; neighbours 1 V at 1.65 Å, 1 Th at 2.41 Å
O ×16 at 0.6940 0.5000 0.2500; neighbours 2 V at 1.77 Å
O ×32 at 0.8035 0.6946 0.3199; neighbours 1 V at 1.66 Å, 1 Th at 2.37 Å
O ×16 at 0.0000 0.2500 0.9661; neighbours 2 V at 1.77 Å
Volume 265.9 Å³ per formula unit, formation energy −2.673 eV/atom

* * *

Crystal structures (±0.9 kcal/mol per atom)

ThV2O6
Space group P4_2/mnm (No. 136), 18 atoms in the conventional cell
Cell: a = 4.739 Å, c = 9.553 Å
Th ×2; neighbours 6 O at 2.19–2.35 Å
V ×4; neighbours 6 O at 1.83–2.12 Å
O ×4; neighbours 2 V at 1.93 Å, 1 Th at 2.19 Å
O ×8; neighbours 2 V at 1.83–2.12 Å, 1 Th at 2.35 Å
Volume 107.3 Å³ per formula unit, formation energy -602 kcal/mol
Same arrangement of atoms: MnSb2O6, MgSb2O6, SrCa2I6, BaCa2I6

ThW2O8
Space group Pbca (No. 61), 88 atoms in the conventional cell
Cell: a = 9.624 Å, b = 14.472 Å, c = 10.359 Å
Th ×8; neighbours 8 O at 2.36–2.44 Å
W ×8; neighbours 4 O at 1.77–1.79 Å
W ×8; neighbours 4 O at 1.77 Å
O ×8; neighbours 1 W at 1.77 Å, 1 Th at 2.44 Å
O ×8; neighbours 1 W at 1.78 Å, 1 Th at 2.41 Å
O ×8; neighbours 1 W at 1.77 Å, 1 Th at 2.40 Å
O ×8; neighbours 1 W at 1.77 Å, 1 Th at 2.36 Å
O ×8; neighbours 1 W at 1.79 Å, 1 Th at 2.38 Å
O ×8; neighbours 1 W at 1.77 Å, 1 Th at 2.37 Å
O ×8; neighbours 1 W at 1.77 Å, 1 Th at 2.43 Å
O ×8; neighbours 1 W at 1.77 Å, 1 Th at 2.38 Å
Volume 180.4 Å³ per formula unit, formation energy -697 kcal/mol

Y2Th8O19
Space group P-4m2 (No. 115), 29 atoms in the conventional cell
Cell: a = 3.920 Å, c = 27.547 Å
Y ×2; neighbours 6 O at 2.17–2.45 Å
Th ×2; neighbours 8 O at 2.32–2.52 Å
Th ×2; neighbours 8 O at 2.36–2.46 Å
Th ×2; neighbours 8 O at 2.39–2.43 Å
Th ×2; neighbours 8 O at 2.40–2.41 Å
O ×2; neighbours 4 Th at 2.36–2.46 Å
O ×2; neighbours 4 Th at 2.39–2.43 Å
O ×2; neighbours 4 Th at 2.40–2.41 Å
O ×1; neighbours 4 Th at 2.41 Å
O ×2; neighbours 2 Th at 2.32 Å, 2 Y at 2.35 Å
O ×2; neighbours 4 Th at 2.36–2.46 Å
O ×2; neighbours 2 Y at 2.17 Å, 2 Th at 2.52 Å
O ×1; neighbours 4 Y at 2.45 Å
O ×2; neighbours 4 Th at 2.39–2.43 Å
O ×2; neighbours 4 Th at 2.40–2.41 Å
O ×1; neighbours 4 Th at 2.41 Å
Volume 423.4 Å³ per formula unit, formation energy -2788 kcal/mol
Same arrangement of atoms: Ce8Gd2O19

YTh9O20
Space group P1 (No. 1), 30 atoms in the conventional cell
Cell: a = 6.827 Å, b = 7.843 Å, c = 8.804 Å, α = 102.86 °, β = 97.61 °, γ = 107.35 °
Y ×1; neighbours 8 O at 2.33–2.44 Å
Th ×1; neighbours 8 O at 2.38–2.43 Å
Th ×1; neighbours 8 O at 2.35–2.54 Å
Th ×1; neighbours 8 O at 2.34–2.42 Å
Th ×1; neighbours 8 O at 2.38–2.46 Å
Th ×1; neighbours 8 O at 2.38–2.52 Å
Th ×1; neighbours 8 O at 2.37–2.51 Å
Th ×1; neighbours 8 O at 2.38–2.51 Å
Th ×1; neighbours 8 O at 2.36–2.46 Å
Th ×1; neighbours 8 O at 2.38–2.46 Å
O ×1; neighbours 4 Th at 2.40–2.43 Å
O ×1; neighbours 1 Y at 2.39 Å, 3 Th at 2.40–2.52 Å
O ×1; neighbours 4 Th at 2.37–2.42 Å
O ×1; neighbours 3 Th at 2.38–2.39 Å, 1 Y at 2.40 Å
O ×1; neighbours 4 Th at 2.38–2.43 Å
O ×1; neighbours 4 Th at 2.40–2.42 Å
O ×1; neighbours 4 Th at 2.37–2.41 Å
O ×1; neighbours 3 Th at 2.34–2.39 Å, 1 Y at 2.41 Å
O ×1; neighbours 1 Y at 2.40 Å, 3 Th at 2.42–2.54 Å
O ×1; neighbours 1 Y at 2.34 Å, 3 Th at 2.35–2.42 Å
O ×1; neighbours 4 Th at 2.38–2.44 Å
O ×1; neighbours 4 Th at 2.38–2.46 Å
O ×1; neighbours 3 Th at 2.38–2.40 Å, 1 Y at 2.39 Å
O ×1; neighbours 4 Th at 2.37–2.47 Å
O ×1; neighbours 4 Th at 2.37–2.51 Å
O ×1; neighbours 3 Th at 2.36–2.39 Å, 1 Y at 2.44 Å
O ×1; neighbours 4 Th at 2.38–2.42 Å
O ×1; neighbours 4 Th at 2.38–2.42 Å
O ×1; neighbours 1 Y at 2.33 Å, 3 Th at 2.38–2.40 Å
O ×1; neighbours 4 Th at 2.39–2.43 Å
Volume 428.5 Å³ per formula unit, formation energy -2852 kcal/mol